Relaxed crystal structures (computed, ±0.05 eV/atom)

Pd8Al17Si4
Space group I4_1/a (No. 88), 116 atoms in the conventional cell, origin choice 2
Cell: a = 12.853 Å, c = 10.647 Å
Al ×4 at 0.0000 0.2500 0.6250; neighbours 4 Pd at 2.65 Å, 8 Al at 2.82–2.85 Å
Al ×16 at 0.2482 0.6649 0.6748; neighbours 4 Pd at 2.53–2.64 Å, 3 Al at 2.71–2.93 Å, 2 Si at 2.73–2.78 Å
Al ×16 at 0.2202 0.4605 0.5988; neighbours 4 Pd at 2.59–2.71 Å, 5 Al at 2.75–2.83 Å
Al ×16 at 0.2185 0.2401 0.6066; neighbours 4 Pd at 2.54–2.65 Å, 4 Al at 2.75–2.88 Å, 1 Si at 2.89 Å
Al ×16 at 0.0980 0.3238 0.4017; neighbours 4 Pd at 2.52–3.03 Å, 2 Si at 2.60–2.77 Å, 3 Al at 2.85–2.93 Å
Si ×16 at 0.0496 0.6655 0.7653; neighbours 1 Si at 2.52 Å, 3 Pd at 2.57–2.64 Å, 5 Al at 2.60–2.89 Å
Pd ×16 at 0.5977 0.4577 0.3326; neighbours 8 Al at 2.52–3.03 Å, 2 Si at 2.57–2.60 Å
Pd ×16 at 0.5950 0.6197 0.9704; neighbours 9 Al at 2.54–2.72 Å, 1 Si at 2.64 Å
Volume 439.7 Å³ per formula unit, formation energy -0.473 eV/atom

SiN2F4
Space group P1 (No. 1), 21 atoms in the conventional cell
Cell: a = 4.698 Å, b = 5.578 Å, c = 14.600 Å, α = 96.58 °, β = 93.03 °, γ = 90.73 °
Si ×1 at 0.9867 0.5832 0.9941; neighbours 4 F at 1.55 Å
Si ×1 at 0.8054 0.9263 0.5885; neighbours 4 F at 1.55 Å
Si ×1 at 0.2270 0.3751 0.4166; neighbours 4 F at 1.55 Å
N ×1 at 0.4010 0.0046 0.8650; neighbours 1 N at 1.10 Å
N ×1 at 0.4194 0.2349 0.1968; neighbours 1 N at 1.10 Å
N ×1 at 0.8910 0.8048 0.2597
N ×1 at 0.2241 0.4629 0.7340
N ×1 at 0.5521 0.9812 0.8100; neighbours 1 N at 1.10 Å
N ×1 at 0.4072 0.0903 0.1389; neighbours 1 N at 1.10 Å
F ×1 at 0.8902 0.4464 0.0742; neighbours 1 Si at 1.55 Å
F ×1 at 0.8533 0.4616 0.9005; neighbours 1 Si at 1.55 Å
F ×1 at 0.3172 0.5728 0.9920; neighbours 1 Si at 1.56 Å
F ×1 at 0.8957 0.8505 0.0094; neighbours 1 Si at 1.55 Å
F ×1 at 0.0571 0.9386 0.6621; neighbours 1 Si at 1.55 Å
F ×1 at 0.1047 0.4133 0.5142; neighbours 1 Si at 1.56 Å
F ×1 at 0.4065 0.6010 0.4012; neighbours 1 Si at 1.55 Å
F ×1 at 0.6258 0.1575 0.6034; neighbours 1 Si at 1.55 Å
F ×1 at 0.9742 0.3371 0.3434; neighbours 1 Si at 1.55 Å
F ×1 at 0.9289 0.9071 0.4910; neighbours 1 Si at 1.56 Å
F ×1 at 0.6138 0.7012 0.5954; neighbours 1 Si at 1.55 Å
F ×1 at 0.4184 0.1498 0.4096; neighbours 1 Si at 1.55 Å
Volume 126.5 Å³ per formula unit, formation energy -1.981 eV/atom